# Crystal structures (calculated, machine-learned potential, ±0.05 eV per atom)

LiH2PN7S3
Space group P-1 (No. 2), 28 atoms in the conventional cell
Cell: a = 5.935 Å, b = 7.339 Å, c = 11.555 Å, α = 95.89 °, β = 90.37 °, γ = 98.68 °
Li ×2; neighbours 4 N at 1.96–2.30 Å
P ×2; neighbours 1 N at 1.62 Å, 3 S at 1.92–2.06 Å
H ×2; neighbours 1 N at 1.01 Å
H ×2; neighbours 1 N at 1.02 Å
S ×2; neighbours 1 P at 2.06 Å, 1 S at 2.17 Å
S ×2; neighbours 1 P at 2.06 Å, 1 S at 2.17 Å
S ×2; neighbours 1 P at 1.92 Å
N ×2; neighbours 2 H at 1.01 Å, 1 P at 1.62 Å
N ×2; neighbours 1 N at 1.10 Å, 1 Li at 2.30 Å
N ×2; neighbours 1 N at 1.10 Å
N ×2; neighbours 1 N at 1.19 Å, 2 Li at 1.96–2.09 Å
N ×2; neighbours 1 N at 1.16 Å, 1 Li at 1.96 Å
N ×2; neighbours 1 N at 1.10 Å
N ×2; neighbours 2 N at 1.16–1.19 Å
Volume 247.4 Å³ per formula unit, formation energy -0.64 eV per formula unit

Ca8Mn7CrO23
Space group P1 (No. 1), 39 atoms in the conventional cell
Cell: a = 7.463 Å, b = 7.482 Å, c = 7.519 Å, α = 90.19 °, β = 90.17 °, γ = 90.35 °
Ca ×1; neighbours 10 O at 2.29–3.12 Å
Ca ×1; neighbours 9 O at 2.35–2.91 Å
Ca ×1; neighbours 11 O at 2.27–3.08 Å
Ca ×1; neighbours 11 O at 2.29–3.09 Å
Ca ×1; neighbours 10 O at 2.28–2.98 Å
Ca ×1; neighbours 11 O at 2.30–3.10 Å
Ca ×1; neighbours 10 O at 2.34–3.06 Å
Ca ×1; neighbours 11 O at 2.34–3.10 Å
Mn ×1; neighbours 5 O at 1.89–1.99 Å
Mn ×1; neighbours 6 O at 1.90–1.94 Å
Mn ×1; neighbours 6 O at 1.89–1.93 Å
Mn ×1; neighbours 6 O at 1.90–2.24 Å
Mn ×1; neighbours 6 O at 1.85–1.96 Å
Mn ×1; neighbours 6 O at 1.89–1.91 Å
Mn ×1; neighbours 6 O at 1.88–1.92 Å
Cr ×1; neighbours 5 O at 1.72–1.95 Å
O ×1; neighbours 1 Cr at 1.72 Å, 1 Mn at 1.99 Å, 3 Ca at 2.37–2.85 Å
O ×1; neighbours 2 Mn at 1.90–1.93 Å, 3 Ca at 2.32–2.58 Å
O ×1; neighbours 2 Mn at 1.90–1.94 Å, 4 Ca at 2.32–3.09 Å
O ×1; neighbours 2 Mn at 1.85–1.93 Å, 3 Ca at 2.36–2.65 Å
O ×1; neighbours 2 Mn at 1.91–1.96 Å, 4 Ca at 2.43–3.10 Å
O ×1; neighbours 2 Mn at 1.91 Å, 4 Ca at 2.27–2.98 Å
O ×1; neighbours 2 Mn at 1.89–1.91 Å, 4 Ca at 2.30–2.97 Å
O ×1; neighbours 1 Cr at 1.73 Å, 1 Mn at 2.24 Å, 2 Ca at 2.29–2.32 Å
O ×1; neighbours 2 Mn at 1.89 Å, 4 Ca at 2.35–3.12 Å
O ×1; neighbours 2 Mn at 1.91 Å, 4 Ca at 2.35–3.04 Å
O ×1; neighbours 2 Mn at 1.91 Å, 4 Ca at 2.29–2.83 Å
O ×1; neighbours 1 Cr at 1.74 Å, 1 Mn at 2.20 Å, 4 Ca at 2.45–3.00 Å
O ×1; neighbours 2 Mn at 1.90 Å, 4 Ca at 2.40–3.01 Å
O ×1; neighbours 2 Mn at 1.90 Å, 4 Ca at 2.34–2.92 Å
O ×1; neighbours 2 Mn at 1.88 Å, 4 Ca at 2.28–3.00 Å
O ×1; neighbours 1 Mn at 1.90 Å, 1 Cr at 1.95 Å, 3 Ca at 2.34–2.63 Å
O ×1; neighbours 2 Mn at 1.91–1.92 Å, 3 Ca at 2.30–2.62 Å
O ×1; neighbours 1 Mn at 1.91 Å, 1 Cr at 1.93 Å, 3 Ca at 2.31–2.83 Å
O ×1; neighbours 2 Mn at 1.90–1.92 Å, 4 Ca at 2.40–3.08 Å
O ×1; neighbours 2 Mn at 1.90 Å, 3 Ca at 2.30–2.60 Å
O ×1; neighbours 2 Mn at 1.91 Å, 4 Ca at 2.34–3.10 Å
O ×1; neighbours 2 Mn at 1.89–1.91 Å, 4 Ca at 2.32–3.06 Å
O ×1; neighbours 2 Mn at 1.90 Å, 4 Ca at 2.34–3.00 Å
Volume 419.8 Å³ per formula unit, formation energy -99.81 eV per formula unit

MoTeS
Space group P3m1 (No. 156), 12 atoms in the conventional cell
Cell: a = 3.323 Å, c = 35.353 Å
Te ×1; neighbours 3 Mo at 2.68 Å
Te ×1; neighbours 3 Mo at 2.68 Å
Te ×1; neighbours 3 Mo at 2.68 Å
Te ×1; neighbours 3 Mo at 2.68 Å
Mo ×1; neighbours 6 S at 2.44 Å
Mo ×1; neighbours 6 S at 2.44 Å
Mo ×1; neighbours 6 Te at 2.68 Å, 6 Mo at 3.32 Å
Mo ×1; neighbours 6 Te at 2.68 Å, 6 Mo at 3.32 Å
S ×1; neighbours 3 Mo at 2.44 Å
S ×1; neighbours 3 Mo at 2.44 Å
S ×1; neighbours 3 Mo at 2.44 Å
S ×1; neighbours 3 Mo at 2.44 Å
Volume 84.5 Å³ per formula unit, formation energy -1.64 eV per formula unit
Same arrangement of atoms: MoTeSe

Tm2Mn3Sb3O14
Space group C2/m (No. 12), 44 atoms in the conventional cell
Cell: a = 12.102 Å, b = 7.205 Å, c = 7.141 Å, β = 123.94 °
Tm ×4; neighbours 8 O at 2.23–2.49 Å
Mn ×2; neighbours 6 O at 1.94–2.13 Å
Mn ×2; neighbours 8 O at 2.09–2.61 Å
Mn ×2; neighbours 8 O at 2.20–2.55 Å
Sb ×2; neighbours 6 O at 1.91–1.98 Å
Sb ×4; neighbours 6 O at 1.94–1.97 Å
O ×4; neighbours 2 Mn at 2.09–2.20 Å, 2 Tm at 2.23 Å
O ×4; neighbours 1 Sb at 1.91 Å, 1 Mn at 2.13 Å, 2 Tm at 2.39 Å
O ×4; neighbours 2 Sb at 1.96 Å, 2 Mn at 2.37–2.61 Å
O ×8; neighbours 2 Mn at 1.94–2.55 Å, 1 Sb at 1.94 Å, 1 Tm at 2.46 Å
O ×8; neighbours 2 Sb at 1.97 Å, 1 Mn at 2.48 Å, 1 Tm at 2.49 Å
Volume 258.3 Å³ per formula unit, formation energy -52.46 eV per formula unit

MgTi2
Space group C2/m (No. 12), 12 atoms in the conventional cell
Cell: a = 11.375 Å, b = 2.983 Å, c = 6.815 Å, β = 104.25 °
Mg ×4; neighbours 3 Mg at 2.93–2.98 Å, 9 Ti at 2.98–3.11 Å
Ti ×4; neighbours 7 Ti at 2.85–2.98 Å, 5 Mg at 3.01–3.11 Å
Ti ×4; neighbours 8 Ti at 2.81–3.36 Å, 4 Mg at 2.98–3.03 Å
Volume 56.0 Å³ per formula unit, formation energy 0.26 eV per formula unit

ZnCo2O4
Space group Cm (No. 8), 112 atoms in the conventional cell
Cell: a = 10.068 Å, b = 5.737 Å, c = 19.068 Å, β = 100.02 °
Zn ×2; neighbours 4 O at 1.92–2.03 Å
Zn ×2; neighbours 6 O at 2.02–2.06 Å
Zn ×2; neighbours 4 O at 1.93–2.03 Å
Zn ×2; neighbours 6 O at 2.01–2.10 Å
Zn ×2; neighbours 6 O at 2.03–2.08 Å
Zn ×2; neighbours 6 O at 2.03–2.10 Å
Zn ×2; neighbours 6 O at 2.02–2.06 Å
Zn ×2; neighbours 6 O at 2.03–2.10 Å
Co ×4; neighbours 6 O at 1.88–1.95 Å
Co ×2; neighbours 6 O at 1.88–1.96 Å
Co ×2; neighbours 4 O at 1.84–1.92 Å
Co ×4; neighbours 6 O at 1.88–1.94 Å
Co ×2; neighbours 4 O at 1.88–1.98 Å
Co ×2; neighbours 4 O at 1.84–1.91 Å
Co ×4; neighbours 6 O at 1.90–1.94 Å
Co ×2; neighbours 4 O at 1.84–1.92 Å
Co ×4; neighbours 6 O at 1.89–1.94 Å
Co ×2; neighbours 4 O at 1.85–1.92 Å
Co ×2; neighbours 6 O at 1.88–1.94 Å
Co ×2; neighbours 4 O at 1.89–1.99 Å
O ×4; neighbours 2 Co at 1.88 Å, 2 Zn at 1.92–2.02 Å
O ×2; neighbours 2 Co at 1.89 Å, 2 Zn at 1.93–2.03 Å
O ×2; neighbours 3 Co at 1.92 Å, 1 Zn at 2.03 Å
O ×2; neighbours 4 Co at 1.95–1.98 Å
O ×4; neighbours 2 Co at 1.88 Å, 2 Zn at 1.93–2.01 Å
O ×4; neighbours 3 Co at 1.88–1.92 Å, 1 Zn at 2.05 Å
O ×2; neighbours 3 Co at 1.90–1.93 Å, 1 Zn at 2.10 Å
O ×2; neighbours 3 Co at 1.89–1.92 Å, 1 Zn at 2.06 Å
O ×2; neighbours 3 Co at 1.91 Å, 1 Zn at 2.03 Å
O ×4; neighbours 2 Co at 1.84–1.90 Å, 2 Zn at 2.03 Å
O ×2; neighbours 3 Co at 1.91–1.94 Å, 1 Zn at 2.10 Å
O ×4; neighbours 2 Co at 1.84–1.91 Å, 2 Zn at 2.02 Å
O ×2; neighbours 3 Co at 1.91–1.93 Å, 1 Zn at 2.08 Å
O ×2; neighbours 3 Co at 1.88–1.92 Å, 1 Zn at 2.08 Å
O ×2; neighbours 3 Co at 1.92–1.93 Å, 1 Zn at 2.10 Å
O ×2; neighbours 3 Co at 1.92–1.94 Å, 1 Zn at 2.09 Å
O ×4; neighbours 2 Co at 1.84–1.90 Å, 2 Zn at 2.03 Å
O ×4; neighbours 2 Co at 1.85–1.90 Å, 2 Zn at 2.03 Å
O ×2; neighbours 2 Co at 1.89 Å, 2 Zn at 1.93–2.02 Å
O ×2; neighbours 3 Co at 1.92–1.93 Å, 1 Zn at 2.08 Å
O ×2; neighbours 3 Co at 1.91–1.94 Å, 1 Zn at 2.10 Å
O ×2; neighbours 4 Co at 1.94–1.99 Å
O ×4; neighbours 3 Co at 1.89–1.91 Å, 1 Zn at 2.05 Å
O ×2; neighbours 3 Co at 1.91–1.94 Å, 1 Zn at 2.06 Å
Volume 67.8 Å³ per formula unit, formation energy -9.64 eV per formula unit

Li2SeO4
Space group P1 (No. 1), 42 atoms in the conventional cell
Cell: a = 8.012 Å, b = 8.196 Å, c = 9.957 Å, α = 94.77 °, β = 98.09 °, γ = 117.53 °
Li ×1; neighbours 4 O at 1.92–2.05 Å
Li ×1; neighbours 4 O at 1.92–2.06 Å
Li ×1; neighbours 3 O at 1.90–1.99 Å
Li ×1; neighbours 4 O at 1.86–2.28 Å
Li ×1; neighbours 4 O at 1.87–2.12 Å
Li ×1; neighbours 3 O at 1.85–1.96 Å
Li ×1; neighbours 3 O at 1.94–1.96 Å
Li ×1; neighbours 4 O at 1.88–2.05 Å
Li ×1; neighbours 4 O at 1.89–2.04 Å
Li ×1; neighbours 3 O at 1.88–1.98 Å
Li ×1; neighbours 3 O at 1.93–1.96 Å
Li ×1; neighbours 4 O at 1.89–2.01 Å
Se ×1; neighbours 4 O at 1.61–1.65 Å
Se ×1; neighbours 4 O at 1.61–1.65 Å
Se ×1; neighbours 4 O at 1.62–1.65 Å
Se ×1; neighbours 3 O at 1.68–1.71 Å
Se ×1; neighbours 4 O at 1.61–1.65 Å
Se ×1; neighbours 3 O at 1.68–1.72 Å
O ×1; neighbours 1 Se at 1.64 Å, 2 Li at 2.01–2.04 Å
O ×1; neighbours 1 Se at 1.65 Å, 2 Li at 1.92–1.94 Å
O ×1; neighbours 1 Se at 1.65 Å, 2 Li at 1.93–2.00 Å
O ×1; neighbours 1 Se at 1.64 Å, 2 Li at 1.96–1.99 Å
O ×1; neighbours 1 Se at 1.64 Å, 2 Li at 2.05 Å
O ×1; neighbours 1 Se at 1.68 Å, 2 Li at 1.87 Å
O ×1; neighbours 1 Se at 1.72 Å, 3 Li at 1.87–2.12 Å
O ×1; neighbours 1 O at 1.21 Å
O ×1; neighbours 1 Se at 1.69 Å, 2 Li at 1.90–1.95 Å
O ×1; neighbours 1 Se at 1.64 Å, 2 Li at 1.99–2.03 Å
O ×1; neighbours 1 O at 1.21 Å, 1 Li at 2.28 Å
O ×1; neighbours 1 Se at 1.64 Å, 2 Li at 1.94–2.01 Å
O ×1; neighbours 1 Se at 1.65 Å, 2 Li at 1.92–1.96 Å
O ×1; neighbours 1 Se at 1.71 Å, 3 Li at 1.89–2.04 Å
O ×1; neighbours 1 Se at 1.62 Å, 1 Li at 1.85 Å
O ×1; neighbours 1 Se at 1.61 Å, 1 Li at 1.93 Å
O ×1; neighbours 1 Se at 1.61 Å, 1 Li at 1.94 Å
O ×1; neighbours 1 Se at 1.61 Å, 1 Li at 1.86 Å
O ×1; neighbours 1 Se at 1.68 Å, 2 Li at 1.89 Å
O ×1; neighbours 1 Se at 1.64 Å, 2 Li at 1.98–2.02 Å
O ×1; neighbours 1 Se at 1.64 Å, 2 Li at 1.96–2.02 Å
O ×1; neighbours 1 Se at 1.65 Å, 2 Li at 1.94–1.98 Å
O ×1; neighbours 1 Se at 1.64 Å, 2 Li at 1.96–2.05 Å
O ×1; neighbours 1 Se at 1.68 Å, 2 Li at 1.88–1.96 Å
Volume 94.3 Å³ per formula unit, formation energy -10.72 eV per formula unit

Gd2Sc3Si4
Space group Pnma (No. 62), 36 atoms in the conventional cell
Cell: a = 7.078 Å, b = 13.965 Å, c = 7.388 Å
Gd ×8; neighbours 7 Si at 2.94–3.29 Å, 7 Sc at 3.41–3.90 Å, 4 Gd at 3.71–4.30 Å
Sc ×4; neighbours 6 Si at 2.77–3.00 Å, 4 Sc at 3.21 Å, 4 Gd at 3.41 Å
Sc ×8; neighbours 6 Si at 2.73–2.85 Å, 5 Sc at 3.21–3.71 Å, 5 Gd at 3.52–3.90 Å
Si ×4; neighbours 1 Si at 2.55 Å, 6 Sc at 2.73–3.00 Å, 2 Gd at 3.06 Å
Si ×4; neighbours 1 Si at 2.55 Å, 4 Sc at 2.80–2.88 Å, 4 Gd at 2.98–3.03 Å
Si ×8; neighbours 1 Si at 2.52 Å, 4 Sc at 2.73–2.96 Å, 4 Gd at 2.94–3.29 Å
Volume 182.6 Å³ per formula unit, formation energy -7.86 eV per formula unit